## Relaxed crystal structures (calculated, from a machine-learned potential, ±0.03 eV per atom)

Nd2RuO5
Space group Pnma (No. 62), 32 atoms in the conventional cell
Cell: a = 10.434 Å, b = 3.963 Å, c = 11.238 Å
Nd ×4 at 0.5971 0.2500 0.2324; neighbours 7 O at 2.27–2.51 Å
Nd ×4 at 0.6336 0.2500 0.5715; neighbours 8 O at 2.36–2.60 Å
Ru ×4 at 0.6874 0.2500 0.8836; neighbours 5 O at 1.88–2.03 Å
O ×4 at 0.9906 0.2500 0.0917; neighbours 4 Nd at 2.27–2.38 Å
O ×4 at 0.7203 0.2500 0.0483; neighbours 1 Ru at 1.88 Å, 3 Nd at 2.44–2.51 Å
O ×4 at 0.7813 0.2500 0.7342; neighbours 1 Ru at 1.94 Å, 3 Nd at 2.35–2.39 Å
O ×4 at 0.5384 0.2500 0.7853; neighbours 1 Ru at 1.91 Å, 3 Nd at 2.44–2.60 Å
O ×4 at 0.7724 0.2500 0.3850; neighbours 2 Ru at 2.03 Å, 2 Nd at 2.51–2.55 Å
Volume 116.2 Å³ per formula unit, formation energy -21.26 eV per formula unit

SrZnNdRuO6
Space group Pc (No. 7), 20 atoms in the conventional cell
Cell: a = 5.501 Å, b = 5.632 Å, c = 9.532 Å, β = 125.25 °
Sr ×2 at 0.2422 0.7109 0.7493; neighbours 12 O at 2.45–3.31 Å
Nd ×2 at 0.7601 0.8067 0.2477; neighbours 10 O at 2.34–3.32 Å
Zn ×2 at 0.4993 0.2603 0.9985; neighbours 6 O at 2.06–2.12 Å
Ru ×2 at 0.0006 0.2524 0.5002; neighbours 6 O at 1.93–1.96 Å
O ×2 at 0.1395 0.5413 0.4528; neighbours 1 Ru at 1.96 Å, 1 Zn at 2.09 Å, 1 Nd at 2.39 Å, 2 Sr at 2.71 Å
O ×2 at 0.8338 0.9769 0.5405; neighbours 1 Ru at 1.95 Å, 1 Zn at 2.12 Å, 2 Sr at 2.47–3.31 Å, 2 Nd at 2.54–2.75 Å
O ×2 at 0.7562 0.4421 0.5466; neighbours 1 Ru at 1.96 Å, 1 Zn at 2.07 Å, 1 Nd at 2.36 Å, 2 Sr at 2.69–2.74 Å
O ×2 at 0.2413 0.0433 0.4644; neighbours 1 Ru at 1.94 Å, 1 Zn at 2.12 Å, 2 Sr at 2.48–3.30 Å, 2 Nd at 2.60–2.69 Å
O ×2 at 0.3363 0.2669 0.7427; neighbours 1 Ru at 1.96 Å, 1 Zn at 2.06 Å, 2 Nd at 2.34–3.22 Å, 2 Sr at 2.56–3.18 Å
O ×2 at 0.6905 0.2233 0.2574; neighbours 1 Ru at 1.93 Å, 1 Zn at 2.06 Å, 2 Nd at 2.39–3.32 Å, 2 Sr at 2.45–3.10 Å
Volume 120.6 Å³ per formula unit, formation energy -23.70 eV per formula unit